Polymorphs of BaV2P4O14 (calculated, ±3 kcal/mol)

A) C2/c, 259.3 Å³ per formula unit, energy above the lowest 0.8 kcal/mol; a = 10.604 Å, b = 10.390 Å, c = 9.650 Å, β = 102.7 °
   Ba: 12 O at 2.79–3.31 Å
   V: 6 O at 1.95–2.06 Å
   P: 4 O at 1.51–1.61 Å
   O: 1 to 2 P at 1.51–1.61 Å, 0 to 1 V at 1.95–2.06 Å, 0 to 1 Ba at 2.79–3.31 Å
B) P-1, 279.7 Å³ per formula unit, energy above the lowest 0.0 kcal/mol; a = 6.130 Å, b = 6.268 Å, c = 7.838 Å, α = 96.4 °, β = 101.4 °, γ = 105.8 °
   Ba: 10 O at 2.76–3.08 Å
   V: 6 O at 1.95–2.05 Å
   P: 4 O at 1.49–1.61 Å
   O: 1 to 2 P at 1.49–1.61 Å, 0 to 1 V at 1.95–2.05 Å, 0 to 1 Ba at 2.76–3.08 Å

---

Polymorphs of BaV6O11

A) C2/c, 192.7 Å³ per formula unit, relative energy 0.0 kcal/mol; a = 5.792 Å, b = 10.079 Å, c = 13.201 Å, β = 90.1 °
   Ba: 12 O at 2.78–2.92 Å
   V: 5 to 6 O at 1.84–2.16 Å, 0 to 1 V at 2.72 Å
   O: 3 to 4 V at 1.84–2.16 Å, 0 to 2 Ba at 2.78–2.92 Å

B) Ama2, 192.6 Å³ per formula unit, relative energy 0.0 kcal/mol; a = 13.203 Å, b = 10.037 Å, c = 5.814 Å
   Ba: 12 O at 2.78–2.92 Å
   V: 5 to 6 O at 1.84–2.16 Å, 0 to 1 V at 2.72 Å
   O: 3 to 4 V at 1.84–2.16 Å, 0 to 2 Ba at 2.78–2.92 Å

C) Cmcm, 192.5 Å³ per formula unit, relative energy 0.0 kcal/mol; a = 5.809 Å, b = 10.042 Å, c = 13.200 Å
   Ba: 12 O at 2.78–2.91 Å
   V: 5 to 6 O at 1.85–2.16 Å, 0 to 1 V at 2.72 Å
   O: 3 to 4 V at 1.85–2.16 Å, 0 to 2 Ba at 2.78–2.91 Å